Mixtures of solids and their lowest-energy products at 0 K (calculated)

PdCl2 + 2 Na ⟶ Pd + 2 NaCl   -645 ± 10 kJ/mol
6 P2O5 + 15 Ti ⟶ 7 TiO2 + 4 TiP2 + 4 TiPO4   -5159 ± 80 kJ/mol
CuF2 + FeF3: no products of lower energy found
YCl3 + HoCl3: no products of lower energy found
3 FeS + 2 Tm ⟶ 3 Fe + Tm2S3   -872 ± 30 kJ/mol
3 FeI2 + 2 Pr ⟶ 3 Fe + 2 PrI3   -847 ± 20 kJ/mol
BaS + Na2S: no products of lower energy found
3 WSe2 + 4 Ho ⟶ 3 W + 2 Ho2Se3   -1524 ± 50 kJ/mol


PdCl2 + SbCl3: no products of lower energy found
LaCl3 + WCl6: no products of lower energy found
3 SnSe2 + 4 Tb -> 3 Sn + 2 Tb2Se3   -17.76 ± 0.5 eV
2 BBr3 + 3 Ca -> 2 B + 3 CaBr2   -16.05 ± 0.2 eV
3 MnI2 + 2 Dy -> 3 Mn + 2 DyI3   -4.01 ± 0.2 eV
SnBr4 + PBr5: no products of lower energy found
Hg2Br2 + YBr3: no products of lower energy found
3 CCl4 + 4 Nd -> 3 C + 4 NdCl3   -38.61 ± 0.4 eV
EuI2 + CrI3: no products of lower energy found
Bi2Te3 + Na2Te -> 2 NaBiTe2   -0.16 ± 0.2 eV